# Relaxed crystal structures (calculated, from a machine-learned potential, ±0.05 eV/atom)

DyRh
Space group Pm-3m (No. 221), 2 atoms in the conventional cell
Cell: a = 3.384 Å
Dy ×1 at 0.5000 0.5000 0.5000; neighbours 8 Rh at 2.93 Å, 18 Dy at 3.38–4.79 Å
Rh ×1 at 0.0000 0.0000 0.0000; neighbours 8 Dy at 2.93 Å, 6 Rh at 3.38 Å
Volume 38.8 Å³ per formula unit, formation energy -0.860 eV/atom

---

Dy3Rh2
Space group I4/mcm (No. 140), 140 atoms in the conventional cell
Cell: a = 11.106 Å, c = 24.906 Å
Dy ×32 at 0.5739 0.7052 0.4279; neighbours 6 Rh at 2.85–3.38 Å, 9 Dy at 3.42–3.68 Å
Dy ×32 at 0.7118 0.5789 0.3060; neighbours 6 Rh at 2.74–3.41 Å, 10 Dy at 3.29–4.79 Å
Dy ×8 at 0.8480 0.3480 0.0000; neighbours 5 Rh at 2.68–3.95 Å, 11 Dy at 3.47–4.77 Å
Dy ×8 at 0.0000 0.5000 0.3875; neighbours 6 Rh at 2.84–3.19 Å, 11 Dy at 3.43–3.89 Å
Dy ×4 at 0.0000 0.5000 0.2500; neighbours 4 Rh at 2.90 Å, 10 Dy at 3.43–3.60 Å
Rh ×16 at 0.3193 0.8193 0.3938; neighbours 8 Dy at 2.68–3.21 Å, 1 Rh at 3.27 Å
Rh ×16 at 0.1552 0.6552 0.3127; neighbours 10 Dy at 2.90–3.41 Å, 1 Rh at 3.27 Å
Rh ×8 at 0.5966 0.0966 0.0000; neighbours 9 Dy at 2.83–3.95 Å, 1 Rh at 3.04 Å
Rh ×8 at 0.5000 0.5000 0.3667; neighbours 8 Dy at 2.86–2.93 Å, 2 Rh at 2.91–3.32 Å
Rh ×4 at 0.0000 0.0000 0.0000; neighbours 8 Dy at 3.02 Å, 2 Rh at 3.32 Å
Rh ×4 at 0.5000 0.5000 0.2500; neighbours 8 Dy at 2.87 Å, 2 Rh at 2.91 Å
Volume 109.7 Å³ per formula unit, formation energy -0.737 eV/atom

---

Dy4Rh
Space group I4_1/amd (No. 141), 20 atoms in the conventional cell, origin choice 2
Cell: a = 8.505 Å, c = 7.841 Å
Dy ×16 at 0.3022 0.2500 0.4632; neighbours 2 Rh at 2.66–3.14 Å, 13 Dy at 3.36–4.58 Å
Rh ×4 at 0.5000 0.2500 0.1250; neighbours 8 Dy at 2.66–3.14 Å
Volume 141.8 Å³ per formula unit, formation energy -0.320 eV/atom

---

Dy5Rh3
Space group P6_3/mcm (No. 193), 16 atoms in the conventional cell
Cell: a = 8.164 Å, c = 6.228 Å
Dy ×4 at 0.6667 0.3333 0.0000; neighbours 6 Rh at 2.95 Å, 11 Dy at 3.11–4.71 Å
Dy ×6 at 0.7490 0.7490 0.7500; neighbours 5 Rh at 2.83–3.33 Å, 10 Dy at 3.48–3.73 Å
Rh ×6 at 0.3957 0.3957 0.7500; neighbours 9 Dy at 2.83–3.33 Å, 2 Rh at 3.55 Å
Volume 179.7 Å³ per formula unit, formation energy -0.689 eV/atom

---

Dy7Rh3
Space group P6_3mc (No. 186), 20 atoms in the conventional cell
Cell: a = 9.683 Å, c = 6.088 Å
Dy ×2 at 0.3333 0.6667 0.4622; neighbours 3 Rh at 2.78 Å, 12 Dy at 3.49–3.74 Å
Dy ×6 at 0.1247 0.2494 0.2543; neighbours 4 Rh at 2.82–3.61 Å, 11 Dy at 3.55–3.72 Å
Dy ×6 at 0.5411 0.0822 0.4555; neighbours 4 Rh at 2.80–3.40 Å, 11 Dy at 3.34–3.74 Å
Rh ×6 at 0.8108 0.6216 0.1888; neighbours 9 Dy at 2.78–3.61 Å
Volume 247.2 Å³ per formula unit, formation energy -0.591 eV/atom

---

Dy3Rh
Space group Pnma (No. 62), 16 atoms in the conventional cell
Cell: a = 7.085 Å, b = 9.340 Å, c = 6.245 Å
Dy ×8 at 0.1785 0.0625 0.3312; neighbours 3 Rh at 2.82–3.26 Å, 11 Dy at 3.48–3.90 Å
Dy ×4 at 0.0349 0.2500 0.8643; neighbours 3 Rh at 2.74–3.79 Å, 12 Dy at 3.51–3.90 Å
Rh ×4 at 0.3837 0.2500 0.0543; neighbours 9 Dy at 2.74–3.79 Å
Volume 103.3 Å³ per formula unit, formation energy -0.498 eV/atom

---

DyRh2Sb
Space group Fm-3m (No. 225), 16 atoms in the conventional cell
Cell: a = 6.565 Å
Dy ×4 at 0.0000 0.0000 0.0000; neighbours 8 Rh at 2.84 Å, 6 Sb at 3.28 Å, 12 Dy at 4.64 Å
Sb ×4 at 0.0000 0.5000 0.0000; neighbours 8 Rh at 2.84 Å, 6 Dy at 3.28 Å
Rh ×8 at 0.2500 0.7500 0.7500; neighbours 4 Dy at 2.84 Å, 4 Sb at 2.84 Å, 6 Rh at 3.28 Å
Volume 70.7 Å³ per formula unit, formation energy -0.786 eV/atom

---

Dy2RhSi3
Space group P6_3/mmc (No. 194), 24 atoms in the conventional cell
Cell: a = 8.120 Å, c = 7.823 Å
Dy ×2 at 0.0000 0.0000 0.7500; neighbours 12 Si at 3.05 Å, 8 Dy at 3.91–4.06 Å
Dy ×6 at 0.4920 0.9839 0.7500; neighbours 4 Rh at 3.00–3.12 Å, 8 Si at 3.02–3.09 Å, 8 Dy at 3.86–4.26 Å
Si ×12 at 0.8331 0.6662 0.9985; neighbours 2 Si at 2.35 Å, 1 Rh at 2.35 Å, 6 Dy at 3.02–3.09 Å
Rh ×4 at 0.6667 0.3333 0.9707; neighbours 3 Si at 2.35 Å, 6 Dy at 3.00–3.12 Å, 1 Rh at 3.45 Å
Volume 111.7 Å³ per formula unit, formation energy -0.962 eV/atom